## Median bond lengths in relaxed crystals (calculated, from a machine-learned potential)

bond: Eu–S, Eu–S, Eu–S
neighbours: 6, 7, 8
average length, median (Å): 2.80, 3.01, 3.08
average length, middle 80% (Å): 2.76–2.96, 2.85–3.06, 2.91–3.17
crystals: 21, 19, 41
example: BaEuS2, CsEuSiS4, K4EuP2S8


bond,neighbours,"average length, median (Å)","average length, middle 80% (Å)",crystals,example
Pt(II)–O,4,2.04,2.00–2.06,13,BaLa2PtO5